# Mixtures of solids and their lowest-energy products at 0 K (computed, from a machine-learned potential)

UF6 + 2 Tl ⟶ TlF + TlUF5   -377 ± 17 kJ/mol
GeI4 + CoI2: no products of lower energy found


ZnO + Fe: no products of lower energy found
SnF4 + TbF3: no products of lower energy found
7 SnSe + 6 BaSe ⟶ Sn + Ba6Sn6Se13   −11 ± 100 kJ/mol
3 CsBr + WBr6 ⟶ CsBr3 + Cs2WBr6   −48 ± 9 kJ/mol
8 PbF4 + 3 Au ⟶ Au3F8 + 8 PbF3   −279 ± 80 kJ/mol
NdF3 + Ce ⟶ Nd + CeF3   −11 ± 10 kJ/mol
ZnF2 + AlF3: no products of lower energy found
RhBr3 + ThBr4: no products of lower energy found


2 SnS2 + 4 GeS → Ge + GeS2 + 2 SnGeS3   -13 ± 11 kcal/mol
La2Te3 + 3 Eu → 2 La + 3 EuTe   -66 ± 7 kcal/mol
RuS2 + 2 Tc → TcRu + TcS2   -2 ± 4 kcal/mol


4 AuCl3 + 3 Re -> 4 Au + 3 ReCl4
Formation energies (kcal/mol): AuCl3 -28.9; Re 0.0; Au 0.0; ReCl4 -81.6.
ΔE = 4×(0.0) + 3×(-81.6) − 4×(-28.9) − 3×(0.0) ≈ -129 ± 9 kcal/mol

9 Er2S3 + 27 GeS -> 13 Ge + 6 GeS2 + 2 Er9Ge4S21
Formation energies (kcal/mol): Er2S3 -276; GeS -14; Ge 0; GeS2 -30; Er9Ge4S21 -1363.
ΔE = 13×(0) + 6×(-30) + 2×(-1363) − 9×(-276) − 27×(-14) = -44 ± 30 kcal/mol


Fe2O3 + Ga2O3: no products of lower energy found

TcS2 + Hf -> Tc + HfS2
Formation energies (eV): TcS2 -2.07; Hf 0.00; Tc 0.00; HfS2 -5.34.
ΔE = 1×(0.00) + 1×(-5.34) − 1×(-2.07) − 1×(0.00) = -3.27 ± 0.14 eV


FeI2 + LaI3: no products of lower energy found
GeF4 + AsF3: no products of lower energy found
PrI3 + Be: no products of lower energy found
PbTe + W: no products of lower energy found
19 IrSe2 + 20 Ce → 19 Ir + 2 Ce10Se19   -9186 ± 150 kJ/mol
PrCl3 + Bi: no products of lower energy found